ZnCuP2O7 polymorphs (calculated, ±1.7 kcal/mol)

A) C2, 117.5 Å³ per formula unit, relative energy 4.1 kcal/mol; a = 6.651 Å, b = 8.175 Å, c = 4.516 Å, β = 106.9 °
   Zn: 4 O at 1.97–2.03 Å
   Cu: 6 O at 1.97–2.45 Å
   P: 4 O at 1.50–1.57 Å
   O: 1 to 2 P at 1.50–1.57 Å, 0 to 1 Cu at 1.97–2.45 Å, 0 to 1 Zn at 1.97–2.03 Å
B) P-1, 120.9 Å³ per formula unit, relative energy 3.2 kcal/mol; a = 6.063 Å, b = 6.264 Å, c = 7.017 Å, α = 69.5 °, β = 76.5 °, γ = 80.8 °
   Zn: 5 O at 1.97–2.09 Å
   Cu: 5 O at 1.90–2.39 Å
   P: 4 O at 1.49–1.62 Å
   O: 1 to 2 P at 1.49–1.62 Å, 0 to 2 Cu at 1.90–2.39 Å, 0 to 2 Zn at 1.97–2.09 Å
C) P-1, 117.3 Å³ per formula unit, relative energy 0.0 kcal/mol; a = 5.357 Å, b = 6.299 Å, c = 7.398 Å, α = 81.5 °, β = 88.1 °, γ = 71.8 °
   Zn: 6 O at 2.01–2.19 Å
   Cu: 4 O at 1.94–2.00 Å
   P: 4 O at 1.50–1.59 Å
   O: 1 to 2 P at 1.50–1.59 Å, 0 to 1 Cu at 1.94–2.00 Å, 0 to 2 Zn at 2.01–2.19 Å
D) P2_1/c, 119.8 Å³ per formula unit, relative energy 4.2 kcal/mol; a = 6.894 Å, b = 8.153 Å, c = 9.108 Å, β = 110.6 °
   Zn: 5 O at 1.93–2.12 Å
   Cu: 6 O at 1.91–2.42 Å
   P: 4 O at 1.49–1.59 Å
   O: 1 to 2 P at 1.49–1.59 Å, 0 to 1 Zn at 1.93–2.12 Å, 0 to 2 Cu at 1.91–2.42 Å

ZnCuV2O7 polymorphs

1) P2/c, 137.6 Å³ per formula unit, relative energy 2.8 kcal/mol; a = 9.900 Å, b = 8.282 Å, c = 10.128 Å, β = 96.0 °
   V: 4 O at 1.65–1.77 Å
   Zn: 5 to 6 O at 2.01–2.25 Å
   Cu: 4 to 5 O at 1.92–2.46 Å
   O: 1 to 2 V at 1.65–1.77 Å, 0 to 1 Cu at 1.92–2.46 Å, 0 to 2 Zn at 2.01–2.25 Å
2) C2, 145.3 Å³ per formula unit, relative energy 0.0 kcal/mol; a = 7.569 Å, b = 8.126 Å, c = 10.100 Å, β = 110.7 °
   V: 4 O at 1.65–1.78 Å
   Zn: 5 O at 1.98–2.10 Å
   Cu: 5 O at 1.92–2.22 Å
   O: 1 to 2 V at 1.65–1.78 Å, 0 to 1 Zn at 1.98–2.10 Å, 0 to 1 Cu at 1.92–2.22 Å

ZnF2 polymorphs (±7 meV/atom)

1) P4_2/mnm, 34.2 Å³ per formula unit, relative energy 0 meV/atom; a = 4.682 Å, c = 3.118 Å
   Zn (0.000, 0.000, 0.500): 6 F at 2.01–2.03 Å
   F (0.804, 0.804, 0.000): 3 Zn at 2.01–2.03 Å
2) Pbcn, 33.6 Å³ per formula unit, relative energy 3 meV/atom; a = 4.660 Å, b = 5.633 Å, c = 5.119 Å
   Zn (0.000, 0.663, 0.750): 6 F at 1.98–2.08 Å
   F (0.230, 0.612, 0.081): 3 Zn at 1.98–2.08 Å

ZnFe2O4 polymorphs

A) R3m, 74.0 Å³ per formula unit, energy above the lowest 6 meV/atom
   Zn: 4 to 6 O at 1.95–2.13 Å
   Fe: 4 to 6 O at 1.89–2.08 Å
   O: 2 to 4 Fe at 1.89–2.08 Å, 0 to 2 Zn at 1.95–2.13 Å

B) Cm, 73.6 Å³ per formula unit, energy above the lowest 41 meV/atom
   Zn: 4 to 6 O at 1.96–2.13 Å
   Fe: 4 to 6 O at 1.87–2.07 Å
   O: 0 to 2 Zn at 1.96–2.13 Å, 2 to 4 Fe at 1.87–2.07 Å

C) P3m1, 74.0 Å³ per formula unit, energy above the lowest 10 meV/atom
   Zn: 4 to 6 O at 1.95–2.13 Å
   Fe: 4 to 6 O at 1.89–2.08 Å
   O: 0 to 2 Zn at 1.95–2.13 Å, 2 to 4 Fe at 1.89–2.08 Å

D) Pnma, 67.9 Å³ per formula unit, energy above the lowest 136 meV/atom
   Zn: 5 O at 2.16–2.24 Å
   Fe: 6 O at 1.92–2.09 Å
   O: 3 Fe at 1.92–2.09 Å, 0 to 2 Zn at 2.16–2.24 Å

E) R3m, 74.0 Å³ per formula unit, energy above the lowest 8 meV/atom
   Zn: 4 to 6 O at 1.95–2.13 Å
   Fe: 4 to 6 O at 1.89–2.08 Å
   O: 2 to 4 Fe at 1.89–2.08 Å, 0 to 2 Zn at 1.95–2.13 Å

F) Fd-3m, 74.1 Å³ per formula unit, energy above the lowest 0 meV/atom
   Zn: 4 O at 1.97 Å
   Fe: 6 O at 2.02 Å
   O: 1 Zn at 1.97 Å, 3 Fe at 2.02 Å